Crystal structures (computed, ±1.5 kcal/mol per atom)

### TmPaRu2
Space group Fm-3m (No. 225), 16 atoms in the conventional cell
Cell: a = 6.753 Å
Tm ×4 at 0.0000 0.5000 0.0000; neighbours 8 Ru at 2.92 Å, 6 Pa at 3.38 Å
Pa ×4 at 0.0000 0.0000 0.0000; neighbours 8 Ru at 2.92 Å, 6 Tm at 3.38 Å, 12 Pa at 4.77 Å
Ru ×8 at 0.7500 0.7500 0.7500; neighbours 4 Tm at 2.92 Å, 4 Pa at 2.92 Å, 6 Ru at 3.38 Å
Volume 77.0 Å³ per formula unit, formation energy -44 kcal/mol

---

### Na2ZrSnSi2SO12
Space group P1 (No. 1), 114 atoms in the conventional cell
Cell: a = 8.898 Å, b = 8.900 Å, c = 22.228 Å, α = 89.18 °, β = 89.12 °, γ = 60.15 °
Na: neighbours 6 to 8 O at 2.28–3.04 Å
Zr: neighbours 6 O at 1.97–2.26 Å
Si: neighbours 4 O at 1.60–1.64 Å
Sn: neighbours 6 O at 1.92–2.23 Å
S: neighbours 4 O at 1.45–1.48 Å
O: neighbours 0 to 1 S at 1.45–1.48 Å, 0 to 1 Zr at 1.97–2.26 Å, 0 to 1 Si at 1.60–1.64 Å, 0 to 2 Na at 2.28–3.04 Å, 0 to 1 Sn at 1.92–2.23 Å
Volume 254.4 Å³ per formula unit, formation energy -1126 kcal/mol

---

### CdCu10Fe4Sn5Se20
Space group C2 (No. 5), 80 atoms in the conventional cell
Cell: a = 12.628 Å, b = 5.727 Å, c = 25.520 Å, β = 90.78 °
Cd ×2 at 0.5000 0.5011 0.0000; neighbours 4 Se at 2.62 Å
Fe ×4 at 0.2975 0.4995 0.2021; neighbours 4 Se at 2.46 Å
Fe ×4 at 0.0994 0.4997 0.4006; neighbours 4 Se at 2.46 Å
Cu ×4 at 0.1993 0.4983 0.0520; neighbours 4 Se at 2.41 Å
Cu ×4 at 0.3004 0.0000 0.4507; neighbours 4 Se at 2.41 Å
Cu ×4 at 0.4985 0.9989 0.2515; neighbours 4 Se at 2.42 Å
Cu ×4 at 0.4010 0.5027 0.8467; neighbours 4 Se at 2.41 Å
Cu ×4 at 0.1012 0.9997 0.6491; neighbours 4 Se at 2.42 Å
Sn ×4 at 0.1029 0.5008 0.8971; neighbours 4 Se at 2.54 Å
Sn ×4 at 0.1991 0.9995 0.3019; neighbours 4 Se at 2.55 Å
Sn ×2 at 0.5000 0.4995 0.5000; neighbours 4 Se at 2.55 Å
Se ×4 at 0.2593 0.7581 0.8729; neighbours 2 Cu at 2.41 Å, 1 Fe at 2.46 Å, 1 Sn at 2.55 Å
Se ×4 at 0.0577 0.7464 0.0808; neighbours 2 Cu at 2.41 Å, 1 Sn at 2.54 Å, 1 Cd at 2.62 Å
Se ×4 at 0.3557 0.2552 0.2765; neighbours 2 Cu at 2.42 Å, 1 Fe at 2.46 Å, 1 Sn at 2.55 Å
Se ×4 at 0.1569 0.2552 0.4750; neighbours 2 Cu at 2.41 Å, 1 Fe at 2.46 Å, 1 Sn at 2.55 Å
Se ×4 at 0.4581 0.7556 0.6739; neighbours 2 Cu at 2.42 Å, 1 Fe at 2.46 Å, 1 Sn at 2.55 Å
Se ×4 at 0.1634 0.2609 0.9759; neighbours 2 Cu at 2.41 Å, 1 Sn at 2.54 Å, 1 Cd at 2.62 Å
Se ×4 at 0.4515 0.7412 0.1798; neighbours 2 Cu at 2.41 Å, 1 Fe at 2.46 Å, 1 Sn at 2.55 Å
Se ×4 at 0.2539 0.7422 0.3791; neighbours 2 Cu at 2.42 Å, 1 Fe at 2.46 Å, 1 Sn at 2.55 Å
Se ×4 at 0.0547 0.7426 0.5774; neighbours 2 Cu at 2.41 Å, 1 Fe at 2.46 Å, 1 Sn at 2.55 Å
Se ×4 at 0.3559 0.2430 0.7754; neighbours 2 Cu at 2.41 Å, 1 Fe at 2.46 Å, 1 Sn at 2.55 Å
Volume 922.8 Å³ per formula unit, formation energy -391 kcal/mol